# Relaxed crystal structures (calculated, from a machine-learned potential, ±5 kJ/mol per atom)

LiAlSiO4
Space group P2 (No. 3), 21 atoms in the conventional cell
Cell: a = 5.233 Å, b = 11.124 Å, c = 5.243 Å, β = 119.85 °
Li ×1 at 0.5000 0.6634 0.5000; neighbours 4 O at 1.96–2.01 Å
Li ×1 at 0.5000 0.1952 0.5000; neighbours 4 O at 1.93–2.01 Å
Li ×1 at 0.5000 0.9702 0.5000; neighbours 4 O at 1.99–2.04 Å
Al ×1 at 0.5000 0.6625 0.0000; neighbours 4 O at 1.73 Å
Al ×1 at 0.5000 0.1680 0.0000; neighbours 4 O at 1.74–1.76 Å
Al ×1 at 0.0000 0.0025 0.5000; neighbours 4 O at 1.73 Å
Si ×1 at 0.0000 0.5016 0.5000; neighbours 4 O at 1.61 Å
Si ×1 at 0.0000 0.8287 0.0000; neighbours 4 O at 1.61 Å
Si ×1 at 0.0000 0.3380 0.0000; neighbours 4 O at 1.61 Å
O ×2 at 0.0845 0.9122 0.2817; neighbours 1 Si at 1.61 Å, 1 Al at 1.74 Å, 1 Li at 1.99 Å
O ×2 at 0.0518 0.4201 0.2754; neighbours 2 Si at 1.61 Å
O ×2 at 0.7113 0.7452 0.8939; neighbours 1 Si at 1.62 Å, 1 Al at 1.73 Å, 1 Li at 2.01 Å
O ×2 at 0.7126 0.2560 0.8975; neighbours 1 Si at 1.61 Å, 1 Al at 1.76 Å, 1 Li at 1.93 Å
O ×2 at 0.7091 0.5833 0.3247; neighbours 1 Si at 1.61 Å, 1 Al at 1.74 Å, 1 Li at 1.96 Å
O ×2 at 0.6759 0.0849 0.3235; neighbours 2 Al at 1.73 Å, 2 Li at 2.01–2.04 Å
Volume 88.3 Å³ per formula unit, formation energy -2127 kJ/mol

Co2NiAl
Space group I4/mmm (No. 139), 8 atoms in the conventional cell
Cell: a = 3.497 Å, c = 7.435 Å
Al ×2 at 0.5000 0.5000 0.5000; neighbours 4 Ni at 2.47 Å, 8 Co at 2.55 Å
Co ×4 at 0.5000 0.0000 0.7500; neighbours 4 Co at 2.47 Å, 4 Al at 2.55 Å, 4 Ni at 2.55 Å
Ni ×2 at 0.5000 0.5000 0.0000; neighbours 4 Al at 2.47 Å, 8 Co at 2.55 Å
Volume 45.5 Å³ per formula unit, formation energy -91 kJ/mol
Same arrangement of atoms: NaIn2Bi